# Crystal structure (calculated, ±0.03 eV/atom)

### MgCdV2O6
Space group C2/m (No. 12), 20 atoms in the conventional cell
Cell: a = 10.697 Å, b = 3.559 Å, c = 6.530 Å, β = 103.55 °
Mg ×2 at 0.5000 0.0000 0.0000; neighbours 6 O at 1.99–2.21 Å
V ×4 at 0.7235 0.5000 0.1776; neighbours 5 O at 1.65–1.98 Å
Cd ×2 at 0.0000 0.0000 0.5000; neighbours 6 O at 2.13–2.44 Å
O ×4 at 0.5505 0.5000 0.2035; neighbours 1 V at 1.90 Å, 1 Cd at 2.13 Å, 2 Mg at 2.21 Å
O ×4 at 0.8089 0.5000 0.9398; neighbours 3 V at 1.94–1.98 Å, 1 Mg at 1.99 Å
O ×4 at 0.8422 0.5000 0.3916; neighbours 1 V at 1.65 Å, 2 Cd at 2.44 Å
Volume 120.8 Å³ per formula unit, formation energy −2.371 eV/atom

# Crystal structures (±1.2 kcal/mol per atom)

V5CAs3
Space group P6_3/mcm (No. 193), 18 atoms in the conventional cell
Cell: a = 7.134 Å, c = 5.201 Å
V ×4 at 0.3333 0.6667 0.0000; neighbours 6 As at 2.53 Å, 8 V at 2.60–3.12 Å
V ×6 at 0.7744 0.0000 0.7500; neighbours 2 C at 2.07 Å, 5 As at 2.49–2.89 Å, 10 V at 2.79–3.12 Å
As ×6 at 0.4022 0.0000 0.7500; neighbours 9 V at 2.49–2.89 Å
C ×2 at 0.0000 0.0000 0.0000; neighbours 6 V at 2.07 Å
Volume 114.6 Å³ per formula unit, formation energy -108 kcal/mol

NaBaAlMo6H26O34
Space group C2/c (No. 15), 276 atoms in the conventional cell
Cell: a = 23.314 Å, b = 11.475 Å, c = 11.120 Å, β = 96.40 °
Ba ×4 at 0.0000 0.6529 0.2500; neighbours 10 O at 2.75–3.36 Å
Na ×4 at 0.0000 0.0309 0.2500; neighbours 6 O at 2.33–2.40 Å
Al ×4 at 0.7500 0.2500 0.0000; neighbours 6 O at 1.89 Å
Mo ×8 at 0.6800 0.3508 0.2178; neighbours 6 O at 1.71–2.27 Å
Mo ×8 at 0.8220 0.3468 0.2515; neighbours 6 O at 1.71–2.28 Å
Mo ×8 at 0.8927 0.2430 0.0338; neighbours 6 O at 1.70–2.31 Å
H ×8 at 0.8119 0.3772 0.8771; neighbours 1 O at 0.98 Å
H ×8 at 0.7450 0.0351 0.9306; neighbours 1 O at 0.99 Å
H ×8 at 0.6899 0.3808 0.8489; neighbours 1 O at 0.98 Å
H ×8 at 0.9265 0.8518 0.1419; neighbours 1 O at 0.97 Å
H ×8 at 0.9634 0.8865 0.0425; neighbours 1 O at 0.98 Å
H ×8 at 0.5464 0.8869 0.2038; neighbours 1 O at 0.96 Å
H ×8 at 0.5497 0.9365 0.0761; neighbours 1 O at 0.97 Å
H ×8 at 0.6178 0.1333 0.4527; neighbours 1 O at 0.97 Å
H ×8 at 0.6008 0.0085 0.4148; neighbours 1 O at 0.98 Å
H ×8 at 0.5878 0.6345 0.1310; neighbours 1 O at 0.97 Å
H ×8 at 0.5883 0.5062 0.0897; neighbours 1 O at 0.98 Å
H ×8 at 0.7603 0.6591 0.1021; neighbours 1 O at 0.97 Å
H ×8 at 0.7572 0.6363 0.9643; neighbours 1 O at 0.97 Å
O ×8 at 0.8105 0.2992 0.9121; neighbours 1 H at 0.98 Å, 1 Al at 1.89 Å, 2 Mo at 2.27–2.31 Å
O ×8 at 0.7482 0.1159 0.9005; neighbours 1 H at 0.99 Å, 1 Al at 1.89 Å, 2 Mo at 2.26 Å
O ×8 at 0.6899 0.3026 0.8841; neighbours 1 H at 0.98 Å, 1 Al at 1.89 Å, 2 Mo at 2.28 Å
O ×8 at 0.6325 0.3863 0.0702; neighbours 2 Mo at 1.92 Å
O ×8 at 0.6832 0.4882 0.2779; neighbours 1 Mo at 1.71 Å
O ×8 at 0.6317 0.2746 0.2929; neighbours 1 Mo at 1.72 Å, 1 Ba at 3.36 Å
O ×8 at 0.7500 0.2866 0.3016; neighbours 2 Mo at 1.93–1.95 Å
O ×8 at 0.8200 0.4846 0.3089; neighbours 1 Mo at 1.71 Å
O ×8 at 0.8668 0.2678 0.3533; neighbours 1 Mo at 1.71 Å
O ×8 at 0.8728 0.3748 0.1294; neighbours 2 Mo at 1.92 Å
O ×8 at 0.9370 0.1681 0.1388; neighbours 1 Mo at 1.70 Å, 1 Na at 2.40 Å
O ×8 at 0.9364 0.3130 0.9434; neighbours 1 Mo at 1.71 Å, 1 Ba at 2.77 Å
O ×8 at 0.9663 0.8665 0.1286; neighbours 2 H at 0.97 Å, 1 Na at 2.40 Å, 1 Ba at 2.87 Å
O ×8 at 0.5305 0.9464 0.1490; neighbours 2 H at 0.96 Å, 1 Ba at 2.75 Å
O ×8 at 0.5846 0.0834 0.4357; neighbours 2 H at 0.97 Å, 1 Ba at 2.81 Å
O ×8 at 0.5625 0.5700 0.1050; neighbours 2 H at 0.97 Å, 1 Na at 2.33 Å
O ×8 at 0.7705 0.6030 0.0424; neighbours 2 H at 0.97 Å
Volume 739.1 Å³ per formula unit, formation energy -2585 kcal/mol

Ni3Si
Space group Pm-3m (No. 221), 4 atoms in the conventional cell
Cell: a = 3.487 Å
Si ×1 at 0.0000 0.0000 0.0000; neighbours 12 Ni at 2.47 Å
Ni ×3 at 0.0000 0.5000 0.5000; neighbours 8 Ni at 2.47 Å, 4 Si at 2.47 Å
Volume 42.4 Å³ per formula unit, formation energy -42 kcal/mol